# Relaxed crystal structures (computed, machine-learned potential, ±0.03 eV/atom)

### MgSe
Space group Fm-3m (No. 225), 8 atoms in the conventional cell
Cell: a = 5.432 Å
Mg ×4 at 0.5000 0.0000 0.5000; neighbours 6 Se at 2.72 Å
Se ×4 at 0.0000 0.5000 0.0000; neighbours 6 Mg at 2.72 Å
Volume 40.1 Å³ per formula unit, formation energy -1.522 eV/atom

### MgSm2Se4
Space group P2_1/c (No. 14), 28 atoms in the conventional cell
Cell: a = 7.371 Å, b = 8.831 Å, c = 12.128 Å, β = 111.12 °
Sm ×4 at 0.9764 0.9882 0.8102; neighbours 7 Se at 2.88–3.28 Å
Sm ×4 at 0.2625 0.8718 0.5440; neighbours 7 Se at 2.88–3.45 Å
Mg ×4 at 0.6073 0.7829 0.9108; neighbours 4 Se at 2.48–2.59 Å
Se ×4 at 0.2537 0.7298 0.2769; neighbours 1 Mg at 2.53 Å, 4 Sm at 2.94–3.45 Å
Se ×4 at 0.8757 0.6402 0.8624; neighbours 1 Mg at 2.59 Å, 4 Sm at 2.91–3.28 Å
Se ×4 at 0.7378 0.0441 0.9550; neighbours 1 Mg at 2.48 Å, 3 Sm at 2.88–2.94 Å
Se ×4 at 0.6764 0.8702 0.6007; neighbours 1 Mg at 2.56 Å, 3 Sm at 2.88–3.01 Å
Volume 184.1 Å³ per formula unit, formation energy -1.885 eV/atom